## HF polymorphs (computed, from a machine-learned potential, ±7 meV/atom)

A) Cmcm, 18.2 Å³ per formula unit, energy above the lowest 0 meV/atom; a = 2.974 Å, b = 4.482 Å, c = 5.449 Å
   H (0.500, 0.933, 0.750): 1 F at 0.93 Å
   F (0.500, 0.141, 0.750): 1 H at 0.93 Å
B) Cmcm, 18.1 Å³ per formula unit, energy above the lowest 0 meV/atom; a = 2.967 Å, b = 4.486 Å, c = 5.433 Å
   H (0.500, 0.934, 0.750): 1 F at 0.93 Å
   F (0.500, 0.142, 0.750): 1 H at 0.93 Å


## FeHO2 polymorphs (±0.6 kcal/mol)

a) Pmn2_1, 32.6 Å³ per formula unit, energy above the lowest 0.8 kcal/mol; a = 2.992 Å, b = 4.434 Å, c = 4.919 Å
   Fe: 6 O at 1.93–2.12 Å
   H: 1 O at 0.99 Å
   O: 0 to 1 H at 0.99 Å, 3 Fe at 1.93–2.12 Å

b) Cm, 36.7 Å³ per formula unit, energy above the lowest 8.1 kcal/mol; a = 5.233 Å, b = 3.022 Å, c = 4.647 Å, β = 90.2 °
   Fe: 6 O at 1.95–2.08 Å
   H: 1 O at 0.97 Å
   O: 3 Fe at 1.95–2.08 Å, 0 to 1 H at 0.97 Å

c) Pnma, 34.1 Å³ per formula unit, energy above the lowest 0.0 kcal/mol; a = 9.901 Å, b = 3.007 Å, c = 4.576 Å
   Fe: 6 O at 1.93–2.10 Å
   H: 1 O at 0.98 Å
   O: 0 to 1 H at 0.98 Å, 3 Fe at 1.93–2.10 Å

d) I4/m, 41.8 Å³ per formula unit, energy above the lowest 15.0 kcal/mol; a = 10.527 Å, c = 3.020 Å
   Fe: 6 O at 1.93–2.14 Å
   H: 1 O at 0.98 Å
   O: 3 Fe at 1.93–2.14 Å, 0 to 1 H at 0.98 Å

e) Cmc2_1, 36.6 Å³ per formula unit, energy above the lowest 2.8 kcal/mol; a = 3.048 Å, b = 12.453 Å, c = 3.862 Å
   Fe: 6 O at 1.97–2.07 Å
   H: 1 O at 0.99 Å
   O: 2 to 4 Fe at 1.97–2.07 Å, 0 to 1 H at 0.99 Å

f) P1, 38.2 Å³ per formula unit, energy above the lowest 9.7 kcal/mol; a = 6.054 Å, b = 9.244 Å, c = 10.984 Å, α = 84.3 °, β = 89.6 °, γ = 89.6 °
   Fe: 6 O at 1.86–2.53 Å
   H: 1 O at 0.96–1.02 Å
   O: 3 Fe at 1.86–2.53 Å, 0 to 1 H at 0.96–1.02 Å